Crystal structures (computed, ±5 kJ/mol per atom)

### GaC8H19
Space group R-3c (No. 167), 504 atoms in the conventional cell
Cell: a = 9.966 Å, c = 49.550 Å
Ga ×18 at 0.4755 0.1422 0.0833
H ×36 at 0.8023 0.3556 0.0203
H ×36 at 0.1179 0.2679 0.0668
H ×36 at 0.2929 0.5070 0.2727
H ×36 at 0.2646 0.0950 0.3073
H ×36 at 0.4987 0.2775 0.2793
H ×36 at 0.1573 0.5122 0.0257
H ×36 at 0.1461 0.9089 0.0317
H ×18 at 0.5164 0.3333 0.0833
H ×36 at 0.2862 0.2041 0.1254
H ×36 at 0.3696 0.0794 0.0058
C ×36 at 0.3719 0.0432 0.1183
C ×36 at 0.1327 0.4338 0.1160
C ×36 at 0.8284 0.5751 0.2106
C ×36 at 0.8544 0.2839 0.0240
Volume 236.8 Å³ per formula unit, formation energy -366 kJ/mol

### GaH6C2SeI3
Space group P2_1/c (No. 14), 52 atoms in the conventional cell
Cell: a = 7.553 Å, b = 12.601 Å, c = 12.234 Å, β = 115.69 °
Ga ×4 at 0.7343 0.7027 0.8637; neighbours 1 Se at 2.47 Å, 3 I at 2.53 Å
H ×4 at 0.2675 0.6275 0.8520; neighbours 1 C at 1.09 Å
H ×4 at 0.0968 0.6994 0.7233; neighbours 1 C at 1.09 Å
H ×4 at 0.2834 0.6197 0.7098; neighbours 1 C at 1.09 Å
H ×4 at 0.4780 0.9051 0.6724; neighbours 1 C at 1.09 Å
H ×4 at 0.2214 0.8807 0.6220; neighbours 1 C at 1.09 Å
H ×4 at 0.3765 0.7798 0.6046; neighbours 1 C at 1.09 Å
C ×4 at 0.2462 0.6695 0.7695; neighbours 3 H at 1.09 Å, 1 Se at 1.94 Å
C ×4 at 0.3669 0.8454 0.6596; neighbours 3 H at 1.09 Å, 1 Se at 1.94 Å
Se ×4 at 0.4192 0.7919 0.8194; neighbours 2 C at 1.94 Å, 1 Ga at 2.47 Å
I ×4 at 0.7892 0.5920 0.0477; neighbours 1 Ga at 2.53 Å
I ×4 at 0.6842 0.5957 0.6773; neighbours 1 Ga at 2.53 Å
I ×4 at 0.9702 0.8567 0.9096; neighbours 1 Ga at 2.53 Å
Volume 262.3 Å³ per formula unit, formation energy -394 kJ/mol

### GaH13C4N2
Space group P-1 (No. 2), 40 atoms in the conventional cell
Cell: a = 6.132 Å, b = 6.879 Å, c = 8.561 Å, α = 81.18 °, β = 73.84 °, γ = 76.82 °
Ga ×2 at 0.4450 0.9092 0.8765; neighbours 1 H at 1.55 Å, 3 N at 1.85–2.02 Å
H ×2 at 0.2760 0.6144 0.1992; neighbours 1 C at 1.09 Å
H ×2 at 0.2815 0.3739 0.7661; neighbours 1 C at 1.09 Å
H ×2 at 0.0305 0.1483 0.4342; neighbours 1 C at 1.10 Å
H ×2 at 0.9639 0.7726 0.7727; neighbours 1 C at 1.09 Å
H ×2 at 0.3907 0.7579 0.6035; neighbours 1 C at 1.09 Å
H ×2 at 0.9879 0.5951 0.6369; neighbours 1 C at 1.10 Å
H ×2 at 0.3489 0.4162 0.4609; neighbours 1 C at 1.10 Å
H ×2 at 0.3084 0.7604 0.3418; neighbours 1 C at 1.09 Å
H ×2 at 0.8131 0.0777 0.1190; neighbours 1 Ga at 1.55 Å
H ×2 at 0.8614 0.1285 0.7973; neighbours 1 C at 1.09 Å
H ×2 at 0.6332 0.8397 0.4641; neighbours 1 C at 1.10 Å
H ×2 at 0.8613 0.7034 0.0323; neighbours 1 C at 1.09 Å
H ×2 at 0.6848 0.5210 0.0679; neighbours 1 C at 1.09 Å
C ×2 at 0.0961 0.2525 0.3296; neighbours 3 H at 1.09 Å, 1 N at 1.44 Å
C ×2 at 0.7060 0.2363 0.7831; neighbours 3 H at 1.09 Å, 1 N at 1.48 Å
C ×2 at 0.4209 0.2626 0.4265; neighbours 3 H at 1.09 Å, 1 N at 1.45 Å
C ×2 at 0.7024 0.6589 0.1081; neighbours 3 H at 1.09 Å, 1 N at 1.47 Å
N ×2 at 0.6553 0.7716 0.7105; neighbours 2 C at 1.44 Å, 1 Ga at 1.85 Å
N ×2 at 0.5010 0.8201 0.0985; neighbours 2 C at 1.47 Å, 2 Ga at 2.00 Å
Volume 168.1 Å³ per formula unit, formation energy -249 kJ/mol

* * *

Ga3H6C2P3NO13
Space group P2_1/c (No. 14), 112 atoms in the conventional cell
Cell: a = 8.712 Å, b = 17.686 Å, c = 10.288 Å, β = 123.23 °
Ga ×4 at 0.7569 0.7941 0.1947; neighbours 5 O at 1.85–1.95 Å
Ga ×4 at 0.9629 0.6106 0.3340; neighbours 5 O at 1.84–1.97 Å
Ga ×4 at 0.3119 0.8305 0.3066; neighbours 4 O at 1.81–1.83 Å
P ×4 at 0.9647 0.9307 0.1275; neighbours 4 O at 1.51–1.54 Å
P ×4 at 0.3115 0.7147 0.5201; neighbours 4 O at 1.51–1.54 Å
P ×4 at 0.7358 0.6606 0.9896; neighbours 4 O at 1.52–1.54 Å
H ×4 at 0.8268 0.7135 0.4052; neighbours 1 O at 0.98 Å
H ×4 at 0.5495 0.9649 0.1745; neighbours 1 C at 1.09 Å
H ×4 at 0.5024 0.0597 0.1008; neighbours 1 C at 1.09 Å
H ×4 at 0.4944 0.0362 0.2657; neighbours 1 C at 1.08 Å
H ×4 at 0.8372 0.0295 0.2573; neighbours 1 N at 1.07 Å
H ×4 at 0.0310 0.9064 0.4826; neighbours 1 C at 1.09 Å
C ×4 at 0.8290 0.0746 0.4336; neighbours 1 H at 1.09 Å, 1 N at 1.25 Å
C ×4 at 0.5605 0.0245 0.2041; neighbours 3 H at 1.08 Å, 1 N at 1.47 Å
N ×4 at 0.7573 0.0432 0.3042; neighbours 1 H at 1.07 Å, 2 C at 1.25–1.47 Å
O ×4 at 0.8461 0.7079 0.3208; neighbours 1 H at 0.98 Å, 2 Ga at 1.87–1.97 Å
O ×4 at 0.8744 0.8776 0.1810; neighbours 1 P at 1.51 Å, 1 Ga at 1.85 Å
O ×4 at 0.7762 0.7438 0.0375; neighbours 1 P at 1.53 Å, 1 Ga at 1.93 Å
O ×4 at 0.5037 0.7990 0.0590; neighbours 1 P at 1.51 Å, 1 Ga at 1.86 Å
O ×4 at 0.7594 0.8531 0.3560; neighbours 1 P at 1.52 Å, 1 Ga at 1.95 Å
O ×4 at 0.1717 0.9137 0.2136; neighbours 1 P at 1.54 Å, 1 Ga at 1.81 Å
O ×4 at 0.2257 0.7835 0.4116; neighbours 1 P at 1.54 Å, 1 Ga at 1.82 Å
O ×4 at 0.5428 0.8630 0.4458; neighbours 1 P at 1.54 Å, 1 Ga at 1.81 Å
O ×4 at 0.3077 0.7669 0.1647; neighbours 1 P at 1.54 Å, 1 Ga at 1.83 Å
O ×4 at 0.8696 0.6085 0.1234; neighbours 1 P at 1.53 Å, 1 Ga at 1.85 Å
O ×4 at 0.8766 0.5750 0.4521; neighbours 1 P at 1.53 Å, 1 Ga at 1.85 Å
O ×4 at 0.9384 0.0105 0.1688; neighbours 1 P at 1.53 Å, 1 Ga at 1.97 Å
O ×4 at 0.2027 0.6434 0.4408; neighbours 1 P at 1.52 Å, 1 Ga at 1.84 Å
Volume 331.5 Å³ per formula unit, formation energy −4397 kJ/mol

GaH15C5P2N2O8
Space group P2_1/c (No. 14), 132 atoms in the conventional cell
Cell: a = 8.834 Å, b = 15.171 Å, c = 12.356 Å, β = 134.18 °
Ga ×4 at 0.7337 0.9926 0.7460; neighbours 4 O at 1.81–1.84 Å
P ×4 at 0.1599 0.9146 0.9965; neighbours 4 O at 1.49–1.56 Å
P ×4 at 0.3430 0.8920 0.4943; neighbours 4 O at 1.50–1.57 Å
H ×4 at 0.2865 0.7974 0.9821; neighbours 1 O at 1.01 Å
H ×4 at 0.8528 0.8110 0.9723; neighbours 1 N at 1.05 Å
H ×4 at 0.5268 0.6718 0.8333; neighbours 1 C at 1.09 Å
H ×4 at 0.5296 0.7557 0.7334; neighbours 1 C at 1.09 Å
H ×4 at 0.6841 0.6154 0.7417; neighbours 1 C at 1.09 Å
H ×4 at 0.8722 0.7032 0.8345; neighbours 1 C at 1.09 Å
H ×4 at 0.0353 0.5796 0.9817; neighbours 1 N at 1.05 Å
H ×4 at 0.8435 0.5577 0.9790; neighbours 1 N at 1.04 Å
H ×4 at 0.1435 0.7062 0.1212; neighbours 1 C at 1.09 Å
H ×4 at 0.1295 0.6198 0.2128; neighbours 1 C at 1.09 Å
H ×4 at 0.9800 0.7616 0.2050; neighbours 1 C at 1.09 Å
H ×4 at 0.7865 0.6760 0.1076; neighbours 1 C at 1.09 Å
H ×4 at 0.7080 0.8717 0.0609; neighbours 1 C at 1.09 Å
H ×4 at 0.5078 0.7885 0.9596; neighbours 1 C at 1.09 Å
H ×4 at 0.5209 0.8700 0.8614; neighbours 1 C at 1.09 Å
C ×4 at 0.6269 0.7137 0.8329; neighbours 2 H at 1.09 Å, 1 N at 1.49 Å, 1 C at 1.51 Å
C ×4 at 0.7754 0.6606 0.8370; neighbours 2 H at 1.09 Å, 1 N at 1.48 Å, 1 C at 1.51 Å
C ×4 at 0.0391 0.6633 0.1152; neighbours 2 H at 1.09 Å, 1 N at 1.48 Å, 1 C at 1.51 Å
C ×4 at 0.8885 0.7172 0.1082; neighbours 2 H at 1.09 Å, 1 N at 1.49 Å, 1 C at 1.51 Å
C ×4 at 0.6109 0.8294 0.9620; neighbours 3 H at 1.09 Å, 1 N at 1.47 Å
N ×4 at 0.7507 0.7714 0.9681; neighbours 1 H at 1.05 Å, 3 C at 1.47 Å
N ×4 at 0.9229 0.6081 0.9779; neighbours 2 H at 1.04 Å, 2 C at 1.48 Å
O ×4 at 0.0475 0.8540 0.0155; neighbours 1 P at 1.49 Å
O ×4 at 0.3084 0.8637 0.9911; neighbours 1 H at 1.01 Å, 1 P at 1.56 Å
O ×4 at 0.0089 0.9686 0.8488; neighbours 1 P at 1.55 Å, 1 Ga at 1.83 Å
O ×4 at 0.3053 0.9796 0.1298; neighbours 1 P at 1.55 Å, 1 Ga at 1.84 Å
O ×4 at 0.2532 0.8013 0.4659; neighbours 1 P at 1.50 Å
O ×4 at 0.2197 0.9624 0.4932; neighbours 1 P at 1.52 Å
O ×4 at 0.5792 0.8922 0.6501; neighbours 1 P at 1.57 Å, 1 Ga at 1.83 Å
O ×4 at 0.3534 0.9136 0.3761; neighbours 1 P at 1.56 Å, 1 Ga at 1.81 Å
Volume 296.9 Å³ per formula unit, formation energy −3070 kJ/mol

GaH20C2NS2O14
Space group P2_1 (No. 4), 80 atoms in the conventional cell
Cell: a = 6.191 Å, b = 10.802 Å, c = 11.032 Å, β = 104.18 °
Ga ×2 at 0.7502 0.4993 0.2558; neighbours 6 O at 1.94–1.97 Å
H ×2 at 0.5402 0.9699 0.2931; neighbours 1 C at 1.08 Å
H ×2 at 0.0029 0.6461 0.1710; neighbours 1 O at 0.99 Å
H ×2 at 0.5066 0.8480 0.6712; neighbours 1 O at 1.00 Å
H ×2 at 0.6186 0.3170 0.1084; neighbours 1 O at 0.99 Å
H ×2 at 0.1122 0.1794 0.6000; neighbours 1 O at 0.99 Å
H ×2 at 0.9876 0.0552 0.3248; neighbours 1 C at 1.09 Å
H ×2 at 0.9358 0.0108 0.8616; neighbours 1 O at 0.98 Å
H ×2 at 0.0682 0.8967 0.3140; neighbours 1 C at 1.08 Å
H ×2 at 0.5657 0.6491 0.0689; neighbours 1 O at 0.99 Å
H ×2 at 0.1012 0.4672 0.4405; neighbours 1 O at 0.99 Å
H ×2 at 0.6189 0.6895 0.3625; neighbours 1 O at 1.00 Å
H ×2 at 0.4687 0.9806 0.1261; neighbours 1 C at 1.09 Å
H ×2 at 0.4365 0.4821 0.3727; neighbours 1 O at 0.99 Å
H ×2 at 0.9334 0.3478 0.4362; neighbours 1 O at 0.99 Å
H ×2 at 0.2576 0.0040 0.4058; neighbours 1 C at 1.08 Å
H ×2 at 0.9110 0.5064 0.8670; neighbours 1 N at 1.03 Å
H ×2 at 0.7536 0.6156 0.7861; neighbours 1 N at 1.02 Å
H ×2 at 0.3708 0.8540 0.2011; neighbours 1 C at 1.08 Å
H ×2 at 0.1124 0.8095 0.8490; neighbours 1 O at 0.99 Å
H ×2 at 0.6008 0.0318 0.9319; neighbours 1 O at 0.98 Å
C ×2 at 0.8763 0.4923 0.6774; neighbours 3 H at 1.08 Å, 1 N at 1.48 Å
C ×2 at 0.5862 0.4513 0.7922; neighbours 3 H at 1.08 Å, 1 N at 1.48 Å
S ×2 at 0.3409 0.6737 0.5082; neighbours 4 O at 1.46–1.49 Å
S ×2 at 0.1653 0.3197 0.0040; neighbours 4 O at 1.46–1.49 Å
N ×2 at 0.7884 0.5228 0.7873; neighbours 2 H at 1.02 Å, 2 C at 1.48 Å
O ×2 at 0.6595 0.0373 0.5098; neighbours 1 S at 1.49 Å
O ×2 at 0.4928 0.7043 0.6288; neighbours 1 S at 1.47 Å
O ×2 at 0.2484 0.8390 0.8253; neighbours 2 H at 0.99 Å, 1 Ga at 1.95 Å
O ×2 at 0.9511 0.4324 0.4054; neighbours 2 H at 0.99 Å, 1 Ga at 1.95 Å
O ×2 at 0.1561 0.4575 0.0127; neighbours 1 S at 1.49 Å
O ×2 at 0.5919 0.2349 0.5953; neighbours 1 S at 1.46 Å
O ×2 at 0.1110 0.7125 0.5092; neighbours 1 S at 1.49 Å
O ×2 at 0.4510 0.0661 0.8974; neighbours 2 H at 0.98 Å, 1 Ga at 1.97 Å
O ×2 at 0.6068 0.7824 0.0006; neighbours 1 S at 1.48 Å
O ×2 at 0.9950 0.7814 0.1103; neighbours 1 S at 1.46 Å
O ×2 at 0.7518 0.6605 0.3338; neighbours 2 H at 0.99 Å, 1 Ga at 1.94 Å
O ×2 at 0.0090 0.5588 0.2003; neighbours 2 H at 0.98 Å, 1 Ga at 1.96 Å
O ×2 at 0.8879 0.7656 0.8845; neighbours 1 S at 1.47 Å
O ×2 at 0.5095 0.9378 0.6928; neighbours 2 H at 0.99 Å, 1 Ga at 1.95 Å
Volume 357.7 Å³ per formula unit, formation energy −4143 kJ/mol

Ga4H12C15O31
Space group Im-3 (No. 204), 124 atoms in the conventional cell
Cell: a = 11.382 Å
Ga ×8 at 0.7500 0.7500 0.2500; neighbours 6 O at 1.96 Å
H ×24 at 0.7819 0.6834 0.0000; neighbours 1 C at 1.09 Å
C ×24 at 0.2323 0.2655 0.5000; neighbours 1 H at 1.09 Å, 2 O at 1.26 Å
C ×6 at 0.5000 0.0000 0.5000; neighbours 2 O at 1.16 Å
O ×48 at 0.2045 0.3122 0.5962; neighbours 1 C at 1.26 Å, 1 Ga at 1.96 Å
O ×12 at 0.8981 0.5000 0.0000; neighbours 1 C at 1.16 Å
O ×2 at 0.0000 0.0000 0.0000
Volume 737.3 Å³ per formula unit, formation energy −7130 kJ/mol

Ga4H138Si12C55S4
Space group R-3 (No. 148), 1278 atoms in the conventional cell
Cell: a = 20.460 Å, c = 33.074 Å
Volume 1998.5 Å³ per formula unit, formation energy −4621 kJ/mol

K2GaCPO7
Space group P2_1/m (No. 11), 24 atoms in the conventional cell
Cell: a = 5.328 Å, b = 6.653 Å, c = 9.598 Å, β = 90.62 °
K ×4 at 0.2432 0.0310 0.2720; neighbours 7 O at 2.47–3.12 Å
Ga ×2 at 0.7794 0.7500 0.1337; neighbours 6 O at 1.90–2.09 Å
P ×2 at 0.7236 0.2500 0.0630; neighbours 4 O at 1.53–1.56 Å
C ×2 at 0.7194 0.7500 0.3852; neighbours 3 O at 1.24–1.32 Å
O ×2 at 0.3301 0.2500 0.4893; neighbours 1 C at 1.24 Å, 2 K at 2.58 Å
O ×2 at 0.9418 0.7500 0.3324; neighbours 1 C at 1.29 Å, 1 Ga at 2.09 Å, 2 K at 2.54 Å
O ×2 at 0.5448 0.7500 0.2868; neighbours 1 C at 1.32 Å, 1 Ga at 1.94 Å, 2 K at 2.47 Å
O ×4 at 0.7807 0.4389 0.1487; neighbours 1 P at 1.53 Å, 1 Ga at 2.07 Å, 2 K at 2.73–3.12 Å
O ×2 at 0.1185 0.7500 0.0708; neighbours 1 P at 1.54 Å, 1 Ga at 1.91 Å, 2 K at 2.76 Å
O ×2 at 0.4389 0.2500 0.0243; neighbours 1 P at 1.56 Å, 1 Ga at 1.90 Å, 2 K at 2.99 Å
Volume 170.1 Å³ per formula unit, formation energy −2586 kJ/mol

Lu3GaC
Space group Pm-3m (No. 221), 5 atoms in the conventional cell
Cell: a = 4.699 Å
Lu ×3 at 0.5000 0.0000 0.0000; neighbours 2 C at 2.35 Å, 4 Ga at 3.32 Å, 8 Lu at 3.32 Å
Ga ×1 at 0.5000 0.5000 0.5000; neighbours 12 Lu at 3.32 Å
C ×1 at 0.0000 0.0000 0.0000; neighbours 6 Lu at 2.35 Å
Volume 103.7 Å³ per formula unit, formation energy −301 kJ/mol

Mn3GaC
Space group Pm-3m (No. 221), 5 atoms in the conventional cell
Cell: a = 3.850 Å
Mn ×3 at 0.0000 0.5000 0.5000; neighbours 2 C at 1.92 Å, 8 Mn at 2.72 Å, 4 Ga at 2.72 Å
Ga ×1 at 0.0000 0.0000 0.0000; neighbours 12 Mn at 2.72 Å
C ×1 at 0.5000 0.5000 0.5000; neighbours 6 Mn at 1.92 Å
Volume 57.1 Å³ per formula unit, formation energy −64 kJ/mol